## Crystal structure (computed, ±0.05 eV per atom)

CaErAl4
Space group F-43m (No. 216), 24 atoms in the conventional cell
Cell: a = 7.871 Å
Ca ×4 at 0.7500 0.7500 0.2500; neighbours 12 Al at 3.26 Å, 4 Er at 3.41 Å
Er ×4 at 0.5000 0.0000 0.5000; neighbours 12 Al at 3.26 Å, 4 Ca at 3.41 Å
Al ×16 at 0.8746 0.8746 0.6254; neighbours 6 Al at 2.77–2.79 Å, 3 Er at 3.26 Å, 3 Ca at 3.26 Å
Volume 121.9 Å³ per formula unit, formation energy -2.52 eV per formula unit